## Mg14CdNbO16 polymorphs (computed, machine-learned potential, ±20 kJ/mol)

a) P4/mmm, 311.0 Å³ per formula unit, energy above the lowest 0.0 kJ/mol
   Mg: 6 O at 2.02–2.17 Å
   Nb: 6 O at 2.14–2.22 Å
   Cd: 6 O at 2.14–2.24 Å
   O: 4 to 6 Mg at 2.02–2.17 Å, 0 to 2 Nb at 2.14–2.22 Å, 0 to 2 Cd at 2.14–2.24 Å

b) Pmmm, 312.4 Å³ per formula unit, energy above the lowest 31.3 kJ/mol
   Mg: 6 O at 1.99–2.17 Å
   Nb: 6 O at 2.14–2.24 Å
   Cd: 6 O at 2.14–2.26 Å
   O: 4 to 6 Mg at 1.99–2.17 Å, 0 to 2 Nb at 2.14–2.24 Å, 0 to 2 Cd at 2.14–2.26 Å